## Relaxed crystal structure (computed, machine-learned potential, ±0.03 eV per atom)

CsTbP2O7
Space group P2_1/c (No. 14), 44 atoms in the conventional cell
Cell: a = 7.857 Å, b = 11.008 Å, c = 8.775 Å, β = 104.20 °
Cs ×4 at 0.6984 0.1856 0.0560
Tb ×4 at 0.7344 0.5974 0.2515
P ×4 at 0.9307 0.8660 0.1829
P ×4 at 0.6316 0.9015 0.3179
O ×4 at 0.1114 0.9229 0.2280
O ×4 at 0.5822 0.7744 0.2550
O ×4 at 0.9410 0.7319 0.2226
O ×4 at 0.8313 0.8939 0.0164
O ×4 at 0.6447 0.5883 0.9911
O ×4 at 0.8244 0.9319 0.2956
O ×4 at 0.4899 0.4962 0.2776
Volume 184.0 Å³ per formula unit, formation energy −33.18 eV per formula unit


## Relaxed crystal structures (±5 kJ/mol per atom)

Cs
Space group C2/m (No. 12), 2 atoms in the conventional cell
Cell: a = 9.412 Å, b = 5.474 Å, c = 5.504 Å, β = 125.08 °
Cs ×2 at 0.0000 0.0000 0.0000
Volume 116.1 Å³ per formula unit, formation energy 0 kJ/mol

Ba2LuRuO6
Space group Fm-3m (No. 225), 40 atoms in the conventional cell
Cell: a = 8.241 Å
Ba ×8 at 0.2500 0.2500 0.7500
Lu ×4 at 0.0000 0.0000 0.5000
Ru ×4 at 0.5000 0.0000 0.5000
O ×24 at 0.5000 0.0000 0.7366
Volume 139.9 Å³ per formula unit, formation energy -2655 kJ/mol

Tm6Co7Ga21
Space group P4/mbm (No. 127), 68 atoms in the conventional cell
Cell: a = 16.409 Å, c = 4.096 Å
Tm ×4 at 0.6072 0.1072 0.5000
Tm ×8 at 0.1571 0.0875 0.0000
Ga ×2 at 0.5000 0.0000 0.0000
Ga ×4 at 0.8205 0.3205 0.0000
Ga ×4 at 0.9249 0.4249 0.5000
Ga ×8 at 0.0750 0.2574 0.0000
Ga ×8 at 0.0318 0.1111 0.5000
Ga ×8 at 0.1797 0.2083 0.5000
Ga ×8 at 0.2697 0.0429 0.5000
Co ×4 at 0.7185 0.2185 0.0000
Co ×8 at 0.4644 0.1500 0.0000
Co ×2 at 0.0000 0.0000 0.0000
Volume 551.4 Å³ per formula unit, formation energy -1782 kJ/mol

PbCeO3
Space group P-1 (No. 2), 20 atoms in the conventional cell
Cell: a = 6.144 Å, b = 6.202 Å, c = 8.607 Å, α = 89.25 °, β = 89.48 °, γ = 89.98 °
Ce ×2 at 0.4779 0.2090 0.3559
Ce ×2 at 0.9780 0.2856 0.1463
Pb ×2 at 0.5282 0.7634 0.1341
Pb ×2 at 0.0218 0.7317 0.3650
O ×2 at 0.6610 0.1167 0.1282
O ×2 at 0.7911 0.3713 0.3634
O ×2 at 0.2490 0.4631 0.2781
O ×2 at 0.1980 0.0339 0.2304
O ×2 at 0.5762 0.8541 0.3973
O ×2 at 0.9040 0.6515 0.0965
Volume 82.0 Å³ per formula unit, formation energy -1220 kJ/mol

Cs2B12OF12
Space group P2_12_12_1 (No. 19), 108 atoms in the conventional cell
Cell: a = 9.638 Å, b = 10.359 Å, c = 14.585 Å
Cs ×4 at 0.4543 0.5027 0.6118
Cs ×4 at 0.4165 0.6961 0.2859
B ×4 at 0.4553 0.9967 0.4457
B ×4 at 0.3033 0.0856 0.4774
B ×4 at 0.4723 0.1396 0.5125
B ×4 at 0.5762 0.9993 0.5381
B ×4 at 0.4689 0.8599 0.5193
B ×4 at 0.3027 0.9135 0.4821
B ×4 at 0.2247 0.0030 0.5728
B ×4 at 0.3308 0.1425 0.5915
B ×4 at 0.4982 0.0900 0.6290
B ×4 at 0.4972 0.9173 0.6330
B ×4 at 0.3277 0.8634 0.5986
B ×4 at 0.3453 0.0062 0.6654
O ×4 at 0.3537 0.3850 0.3049
F ×4 at 0.4988 0.9884 0.3552
F ×4 at 0.2301 0.1526 0.4128
F ×4 at 0.5220 0.2522 0.4759
F ×4 at 0.7176 0.9952 0.5250
F ×4 at 0.5148 0.7436 0.4848
F ×4 at 0.2315 0.8394 0.4193
F ×4 at 0.0840 0.0025 0.5906
F ×4 at 0.2775 0.2580 0.6238
F ×4 at 0.5739 0.1574 0.6928
F ×4 at 0.5786 0.8552 0.6972
F ×4 at 0.2689 0.7518 0.6321
F ×4 at 0.2996 0.0151 0.7545
Volume 364.1 Å³ per formula unit, formation energy -4792 kJ/mol

PdAl2
Space group Fm-3m (No. 225), 12 atoms in the conventional cell
Cell: a = 5.882 Å
Al ×8 at 0.2500 0.7500 0.2500
Pd ×4 at 0.5000 0.5000 0.0000
Volume 50.9 Å³ per formula unit, formation energy -181 kJ/mol